# Crystal structure (calculated, from a machine-learned potential, ±0.03 eV per atom)

MgMn6O10F2
Space group P1 (No. 1), 19 atoms in the conventional cell
Cell: a = 5.056 Å, b = 5.660 Å, c = 7.282 Å, α = 80.95 °, β = 83.94 °, γ = 79.52 °
Mg ×1 at 0.5103 0.8235 0.1687; neighbours 5 O at 1.96–2.12 Å, 1 F at 2.04 Å
Mn ×1 at 0.5414 0.8562 0.6686; neighbours 5 O at 1.87–2.24 Å, 1 Mn at 2.80 Å
Mn ×1 at 0.3832 0.4547 0.9558; neighbours 4 O at 1.96–2.18 Å, 1 F at 2.14 Å
Mn ×1 at 0.5661 0.2339 0.3712; neighbours 4 O at 1.85–1.98 Å, 1 F at 2.16 Å, 1 Mn at 2.80 Å
Mn ×1 at 0.9751 0.3278 0.6609; neighbours 5 O at 1.83–1.97 Å, 1 F at 2.00 Å, 1 Mn at 2.77 Å
Mn ×1 at 0.0117 0.6775 0.3244; neighbours 5 O at 1.83–1.96 Å, 1 F at 1.94 Å
Mn ×1 at 0.0160 0.9931 0.9823; neighbours 5 O at 1.81–1.91 Å, 1 F at 2.06 Å, 1 Mn at 2.77 Å
O ×1 at 0.8721 0.3870 0.4150; neighbours 3 Mn at 1.88–1.98 Å
O ×1 at 0.8557 0.0419 0.7515; neighbours 3 Mn at 1.83–2.24 Å
O ×1 at 0.8917 0.7005 0.0934; neighbours 2 Mn at 1.83–1.91 Å, 1 Mg at 1.98 Å
O ×1 at 0.6632 0.5250 0.7392; neighbours 3 Mn at 1.85–2.05 Å
O ×1 at 0.6776 0.8767 0.4106; neighbours 3 Mn at 1.93–1.98 Å, 1 Mg at 2.12 Å
O ×1 at 0.3331 0.1597 0.5770; neighbours 3 Mn at 1.85–1.97 Å
O ×1 at 0.3610 0.5114 0.2470; neighbours 3 Mn at 1.88–2.18 Å, 1 Mg at 2.02 Å
O ×1 at 0.3517 0.8334 0.9117; neighbours 3 Mn at 1.83–2.10 Å, 1 Mg at 2.10 Å
O ×1 at 0.1320 0.9681 0.2235; neighbours 2 Mn at 1.87 Å, 1 Mg at 1.96 Å
O ×1 at 0.0987 0.2912 0.8976; neighbours 3 Mn at 1.81–1.96 Å
F ×1 at 0.6422 0.1480 0.0901; neighbours 1 Mg at 2.04 Å, 3 Mn at 2.06–2.16 Å
F ×1 at 0.1310 0.6309 0.5740; neighbours 2 Mn at 1.94–2.00 Å
Volume 201.7 Å³ per formula unit, formation energy -40.08 eV per formula unit

# Crystal structures (±0.05 eV per atom)

Zn3P2O12
Space group P1 (No. 1), 68 atoms in the conventional cell
Cell: a = 4.829 Å, b = 11.467 Å, c = 15.760 Å, α = 89.82 °, β = 89.21 °, γ = 89.62 °
Zn: neighbours 4 to 5 O at 1.87–2.29 Å
P: neighbours 4 O at 1.47–1.61 Å
O: neighbours 0 to 2 P at 1.47–1.61 Å, 0 to 3 Zn at 1.87–2.29 Å, 0 to 2 O at 1.30–1.44 Å
Volume 218.2 Å³ per formula unit, formation energy -24.52 eV per formula unit

V3OF11
Space group P1 (No. 1), 30 atoms in the conventional cell
Cell: a = 5.037 Å, b = 5.360 Å, c = 13.948 Å, α = 80.91 °, β = 89.97 °, γ = 90.00 °
V ×1; neighbours 6 F at 1.72–1.92 Å
V ×1; neighbours 5 F at 1.72–1.95 Å, 1 O at 2.14 Å
V ×1; neighbours 5 F at 1.72–1.95 Å, 1 O at 2.14 Å
V ×1; neighbours 6 F at 1.72–1.92 Å
V ×1; neighbours 1 O at 1.59 Å, 5 F at 1.73–2.20 Å
V ×1; neighbours 1 O at 1.59 Å, 5 F at 1.73–2.20 Å
O ×1; neighbours 2 V at 1.59–2.14 Å
O ×1; neighbours 2 V at 1.59–2.14 Å
F ×1; neighbours 2 V at 1.92 Å
F ×1; neighbours 2 V at 1.92 Å
F ×1; neighbours 2 V at 1.80–2.20 Å
F ×1; neighbours 1 V at 1.72 Å
F ×1; neighbours 1 V at 1.72 Å
F ×1; neighbours 1 V at 1.72 Å
F ×1; neighbours 1 V at 1.72 Å
F ×1; neighbours 1 V at 1.72 Å
F ×1; neighbours 1 V at 1.72 Å
F ×1; neighbours 2 V at 1.92 Å
F ×1; neighbours 2 V at 1.92 Å
F ×1; neighbours 2 V at 1.90–1.95 Å
F ×1; neighbours 2 V at 1.90–1.95 Å
F ×1; neighbours 1 V at 1.72 Å
F ×1; neighbours 1 V at 1.73 Å
F ×1; neighbours 1 V at 1.73 Å
F ×1; neighbours 1 V at 1.73 Å
F ×1; neighbours 1 V at 1.73 Å
F ×1; neighbours 1 V at 1.72 Å
F ×1; neighbours 2 V at 1.92 Å
F ×1; neighbours 2 V at 1.92 Å
F ×1; neighbours 2 V at 1.80–2.20 Å
Volume 185.9 Å³ per formula unit, formation energy -41.68 eV per formula unit

RbZrF5
Space group P-1 (No. 2), 42 atoms in the conventional cell
Cell: a = 7.547 Å, b = 8.643 Å, c = 10.903 Å, α = 73.69 °, β = 70.14 °, γ = 64.41 °
Rb ×2; neighbours 14 F at 2.81–3.64 Å
Rb ×2; neighbours 11 F at 2.66–3.42 Å
Rb ×2; neighbours 12 F at 2.70–3.42 Å
Zr ×2; neighbours 8 F at 1.99–2.25 Å
Zr ×2; neighbours 8 F at 1.98–2.18 Å
Zr ×2; neighbours 8 F at 1.99–2.17 Å
F ×2; neighbours 2 Zr at 2.15–2.25 Å, 2 Rb at 2.81–2.94 Å
F ×2; neighbours 2 Zr at 2.08–2.16 Å, 2 Rb at 3.32–3.40 Å
F ×2; neighbours 1 Zr at 1.99 Å, 4 Rb at 2.77–3.43 Å
F ×2; neighbours 2 Zr at 2.16 Å, 2 Rb at 2.89–3.00 Å
F ×2; neighbours 2 Zr at 2.16–2.17 Å, 2 Rb at 2.81 Å
F ×2; neighbours 2 Zr at 2.13–2.23 Å, 2 Rb at 2.78–2.80 Å
F ×2; neighbours 1 Zr at 1.99 Å, 4 Rb at 2.76–3.42 Å
F ×2; neighbours 1 Zr at 1.99 Å, 3 Rb at 2.66–3.11 Å
F ×2; neighbours 2 Zr at 2.12–2.14 Å, 2 Rb at 3.32–3.46 Å
F ×2; neighbours 1 Zr at 1.99 Å, 3 Rb at 2.73–3.14 Å
F ×2; neighbours 1 Zr at 1.99 Å, 3 Rb at 2.75–3.24 Å
F ×2; neighbours 2 Zr at 2.16–2.19 Å, 1 Rb at 3.35 Å
F ×2; neighbours 2 Zr at 2.07–2.13 Å, 2 Rb at 3.42–3.64 Å
F ×2; neighbours 1 Zr at 1.98 Å, 3 Rb at 2.70–3.29 Å
F ×2; neighbours 2 Zr at 2.17 Å, 2 Rb at 2.89–2.95 Å
Volume 99.3 Å³ per formula unit, formation energy -26.56 eV per formula unit

Ca2CoWO6
Space group C2/m (No. 12), 20 atoms in the conventional cell
Cell: a = 9.441 Å, b = 5.476 Å, c = 5.492 Å, β = 125.19 °
Ca ×4; neighbours 11 O at 2.30–3.10 Å
Co ×2; neighbours 6 O at 2.06–2.09 Å
W ×2; neighbours 6 O at 1.91 Å
O ×8; neighbours 1 W at 1.91 Å, 1 Co at 2.06 Å, 4 Ca at 2.41–3.10 Å
O ×4; neighbours 1 W at 1.91 Å, 1 Co at 2.09 Å, 3 Ca at 2.30–2.81 Å
Volume 116.0 Å³ per formula unit, formation energy -26.21 eV per formula unit

Mn3Ni20B6
Space group Fm-3m (No. 225), 116 atoms in the conventional cell
Cell: a = 10.461 Å
Mn ×4; neighbours 12 Ni at 2.52 Å, 6 B at 2.84 Å
Mn ×8; neighbours 16 Ni at 2.43–2.87 Å
Ni ×32; neighbours 3 B at 2.08 Å, 1 Mn at 2.43 Å, 9 Ni at 2.43–2.61 Å
Ni ×48; neighbours 2 B at 2.07 Å, 9 Ni at 2.37–2.61 Å, 3 Mn at 2.52–2.87 Å
B ×24; neighbours 8 Ni at 2.07–2.08 Å, 1 Mn at 2.84 Å
Volume 286.2 Å³ per formula unit, formation energy -8.08 eV per formula unit
Same arrangement of atoms: Gd3Pd20P6, Tb3Pd20P6, Lu3Pd20P6, La3Pd20Si6

VMnCoGa
Space group P-43m (No. 215), 16 atoms in the conventional cell
Cell: a = 5.755 Å
Mn ×3; neighbours 4 V at 2.47 Å, 4 Ga at 2.50 Å, 2 Mn at 2.88 Å, 4 Co at 2.88 Å
Mn ×1; neighbours 4 V at 2.43 Å, 4 Ga at 2.53 Å, 6 Mn at 2.88 Å
V ×4; neighbours 4 Mn at 2.43–2.47 Å, 4 Co at 2.51–2.55 Å, 6 Ga at 2.86–2.89 Å
Ga ×4; neighbours 4 Co at 2.46–2.48 Å, 4 Mn at 2.50–2.53 Å, 6 V at 2.86–2.89 Å
Co ×1; neighbours 4 Ga at 2.46 Å, 4 V at 2.55 Å, 6 Co at 2.88 Å
Co ×3; neighbours 4 Ga at 2.48 Å, 4 V at 2.51 Å, 4 Mn at 2.88 Å, 2 Co at 2.88 Å
Volume 47.7 Å³ per formula unit, formation energy -1.24 eV per formula unit

LaCrReO6
Space group Pm (No. 6), 9 atoms in the conventional cell
Cell: a = 4.566 Å, b = 5.501 Å, c = 4.604 Å, β = 106.74 °
La ×1; neighbours 10 O at 2.57–2.78 Å
Cr ×1; neighbours 6 O at 1.85–1.99 Å, 1 Re at 2.57 Å
Re ×1; neighbours 6 O at 1.74–1.98 Å, 1 Cr at 2.57 Å
O ×1; neighbours 1 Re at 1.87 Å, 1 Cr at 1.91 Å, 2 La at 2.76 Å
O ×2; neighbours 1 Re at 1.98 Å, 1 Cr at 1.99 Å, 2 La at 2.57–2.78 Å
O ×2; neighbours 1 Cr at 1.94 Å, 1 Re at 1.97 Å, 2 La at 2.61–2.66 Å
O ×1; neighbours 1 Re at 1.74 Å, 1 Cr at 1.85 Å
Volume 110.7 Å³ per formula unit, formation energy -21.33 eV per formula unit

BrO2F
Space group Cc (No. 9), 16 atoms in the conventional cell
Cell: a = 9.035 Å, b = 5.149 Å, c = 6.491 Å, β = 118.32 °
Br ×4; neighbours 2 O at 1.59 Å, 1 F at 1.82 Å
O ×4; neighbours 1 Br at 1.59 Å
O ×4; neighbours 1 Br at 1.60 Å
F ×4; neighbours 1 Br at 1.82 Å
Volume 66.4 Å³ per formula unit, formation energy -0.48 eV per formula unit